ThQSi (I4_1md), Q = Co, Rh and Ir (computed, machine-learned potential, ±6 kJ/mol per atom)

ThCoSi: a 4.076 Å; c 13.842 Å; Q–Si distance 2.32 Å; energy of formation -206 kJ/mol. ThRhSi: a 4.134 Å; c 14.321 Å; Q–Si distance 2.38 Å; energy of formation -289 kJ/mol. ThIrSi: a 4.154 Å; c 14.264 Å; Q–Si distance 2.38 Å; energy of formation -294 kJ/mol.

---

ThM2 (P6_3/mmc), M = Mn, Tc and Re (±0.07 eV/atom)

ThMn2: a 5.456 Å; c 8.873 Å; shortest distance from M 2.70 Å; formation energy from the elements 0.005 eV/atom. ThTc2: a 5.321 Å; c 9.416 Å; shortest distance from M 2.63 Å; formation energy from the elements -0.121 eV/atom. ThRe2: a 5.449 Å; c 9.121 Å; shortest distance from M 2.68 Å; formation energy from the elements -0.069 eV/atom.

---

Zr2G (I4/mmm), G = Cu, Ag and Au (±1.2 kcal/mol per atom)

Zr2Cu: a 3.213 Å; c 11.126 Å; G–Zr distance 2.85 Å; formation energy -9 kcal/mol. Zr2Ag: a 3.247 Å; c 11.902 Å; G–Zr distance 3.00 Å; formation energy -6 kcal/mol. Zr2Au: a 3.281 Å; c 11.517 Å; G–Zr distance 2.96 Å; formation energy -29 kcal/mol.

---

Ti2GIr (Fm-3m), G = V, Mn, Ni and Zn (±0.05 eV/atom)

| compound | a (Å) | volume per formula unit (Å³) | G–Ti distance (Å) | formation energy from the elements (eV/atom) |
| --- | --- | --- | --- | --- |
| Ti2VIr | 6.188 | 59.2 | 2.68 | -0.523 |
| Ti2MnIr | 6.075 | 56.1 | 2.63 | -0.666 |
| Ti2NiIr | 6.106 | 56.9 | 2.64 | -0.616 |
| Ti2ZnIr | 6.233 | 60.5 | 2.70 | -0.481 |

---

Ti2MnR (Fm-3m), R = Co, Rh and Ir (±1.2 kcal/mol per atom)

- Ti2MnCo: a 5.950 Å, volume per formula unit 52.7 Å³, energy of formation -31 kcal/mol
- Ti2MnRh: a 6.065 Å, volume per formula unit 55.8 Å³, energy of formation -51 kcal/mol
- Ti2MnIr: a 6.075 Å, volume per formula unit 56.1 Å³, energy of formation -61 kcal/mol

---

Ti2JOs (Fm-3m), J = Mo, Tc, Ru and Rh (±0.05 eV per atom)

compound  a (Å)  volume per formula unit (Å³)  J–Ti distance (Å)  energy of formation (eV per formula unit)
Ti2MoOs   6.216  60.1                          2.69               -1.36
Ti2TcOs   6.161  58.5                          2.67               -2.37
Ti2RuOs   6.138  57.8                          2.66               -2.86
Ti2RhOs   6.156  58.3                          2.67               -2.74